## Crystal structures (computed, ±0.05 eV per atom)

### Mo2CuAl5
Space group P4/mmm (No. 123), 8 atoms in the conventional cell
Cell: a = 3.753 Å, c = 8.233 Å
Al ×4 at 0.0000 0.5000 0.2625; neighbours 6 Al at 2.65–2.86 Å, 4 Mo at 2.71–2.86 Å, 2 Cu at 2.71 Å
Al ×1 at 0.5000 0.5000 0.0000; neighbours 4 Mo at 2.65 Å, 8 Al at 2.86 Å
Cu ×1 at 0.0000 0.0000 0.5000; neighbours 4 Mo at 2.65 Å, 8 Al at 2.71 Å
Mo ×1 at 0.0000 0.0000 0.0000; neighbours 12 Al at 2.65–2.86 Å, 4 Mo at 3.75 Å
Mo ×1 at 0.5000 0.5000 0.5000; neighbours 4 Cu at 2.65 Å, 8 Al at 2.71 Å, 4 Mo at 3.75 Å
Volume 116.0 Å³ per formula unit, formation energy -2.21 eV per formula unit

### MoCuAl2
Space group I4/mmm (No. 139), 8 atoms in the conventional cell
Cell: a = 3.812 Å, c = 7.812 Å
Al ×4 at 0.0000 0.5000 0.2500; neighbours 4 Al at 2.70 Å, 4 Mo at 2.73 Å, 4 Cu at 2.73 Å
Cu ×2 at 0.5000 0.5000 0.0000; neighbours 4 Mo at 2.70 Å, 8 Al at 2.73 Å
Mo ×2 at 0.5000 0.5000 0.5000; neighbours 4 Cu at 2.70 Å, 8 Al at 2.73 Å, 4 Mo at 3.81 Å
Volume 56.8 Å³ per formula unit, formation energy -0.36 eV per formula unit
Same arrangement of atoms: YHg2Tl, YAu2Bi

### Cu3AlMo4O12
Space group P1 (No. 1), 20 atoms in the conventional cell
Cell: a = 6.263 Å, b = 6.524 Å, c = 6.722 Å, α = 110.56 °, β = 108.93 °, γ = 106.67 °
Al ×1 at 0.1075 0.1829 0.1624; neighbours 4 O at 1.80–1.87 Å
Cu ×1 at 0.4895 0.9903 0.4828; neighbours 4 O at 2.08–2.21 Å
Cu ×1 at 0.4965 0.4896 0.9960; neighbours 4 O at 1.98–2.21 Å
Cu ×1 at 0.9927 0.5010 0.5029; neighbours 4 O at 1.92–2.43 Å
Mo ×1 at 0.5351 0.5202 0.5254; neighbours 6 O at 1.87–2.14 Å
Mo ×1 at 0.9965 0.5019 0.9844; neighbours 6 O at 1.88–2.09 Å
Mo ×1 at 0.9953 0.9892 0.4967; neighbours 6 O at 1.94–2.10 Å
Mo ×1 at 0.4868 0.9780 0.9797; neighbours 6 O at 1.92–2.11 Å
O ×1 at 0.1764 0.2992 0.4729; neighbours 1 Al at 1.80 Å, 1 Cu at 1.98 Å, 2 Mo at 2.10–2.13 Å
O ×1 at 0.8210 0.7026 0.5133; neighbours 2 Mo at 1.89–1.94 Å, 1 Cu at 1.92 Å
O ×1 at 0.1889 0.7029 0.9010; neighbours 2 Mo at 1.88–1.94 Å, 1 Cu at 2.21 Å
O ×1 at 0.6995 0.8947 0.1896; neighbours 2 Mo at 1.95–2.01 Å, 1 Cu at 2.21 Å
O ×1 at 0.5070 0.7986 0.6974; neighbours 2 Mo at 1.87–1.92 Å, 1 Cu at 2.21 Å
O ×1 at 0.8822 0.1924 0.6824; neighbours 2 Mo at 1.94–2.01 Å, 1 Cu at 2.08 Å
O ×1 at 0.3011 0.4673 0.1807; neighbours 1 Al at 1.84 Å, 1 Cu at 2.02 Å, 2 Mo at 2.06–2.14 Å
O ×1 at 0.4086 0.1542 0.2566; neighbours 1 Al at 1.87 Å, 2 Mo at 2.11–2.13 Å, 1 Cu at 2.16 Å
O ×1 at 0.8380 0.2435 0.0754; neighbours 1 Al at 1.80 Å, 2 Mo at 2.09 Å, 1 Cu at 2.43 Å
O ×1 at 0.2937 0.0962 0.7983; neighbours 2 Mo at 1.94–1.97 Å, 1 Cu at 2.15 Å
O ×1 at 0.0947 0.7881 0.2876; neighbours 2 Mo at 1.96 Å, 1 Cu at 2.09 Å
O ×1 at 0.6890 0.5071 0.8144; neighbours 2 Mo at 1.91 Å, 1 Cu at 1.98 Å
Volume 216.9 Å³ per formula unit, formation energy -31.96 eV per formula unit

### Cu3AlN3
Space group Pm-3m (No. 221), 7 atoms in the conventional cell
Cell: a = 4.041 Å
Al ×1 at 0.0000 0.0000 0.0000; neighbours 6 N at 2.02 Å
Cu ×3 at 0.5000 0.0000 0.5000; neighbours 4 N at 2.02 Å
N ×3 at 0.0000 0.5000 0.0000; neighbours 4 Cu at 2.02 Å, 2 Al at 2.02 Å
Volume 66.0 Å³ per formula unit, formation energy 0.41 eV per formula unit
Same arrangement of atoms: LiCu3N3, Cu3GaN3, LiCu3O3, Ca3AsCl3

## Crystal structures (±5 kJ/mol per atom)

NbCuAl
Space group Amm2 (No. 38), 24 atoms in the conventional cell
Cell: a = 8.074 Å, b = 5.057 Å, c = 8.542 Å
Nb ×4 at 0.3127 0.0000 0.3356; neighbours 5 Cu at 2.87–2.95 Å, 7 Al at 2.87–2.98 Å, 4 Nb at 2.98–3.11 Å
Nb ×4 at 0.1830 0.0000 0.6622; neighbours 5 Al at 2.87–2.94 Å, 7 Cu at 2.88–2.97 Å, 4 Nb at 2.96–3.11 Å
Al ×4 at 0.2375 0.0000 0.9941; neighbours 4 Cu at 2.43–2.50 Å, 2 Al at 2.63 Å, 6 Nb at 2.87–2.98 Å
Al ×4 at 0.5000 0.2418 0.5937; neighbours 2 Cu at 2.42–2.54 Å, 4 Al at 2.45–2.63 Å, 6 Nb at 2.87–2.94 Å
Cu ×2 at 0.5000 0.0000 0.8384; neighbours 6 Al at 2.42–2.54 Å, 6 Nb at 2.95–2.97 Å
Cu ×4 at 0.0000 0.7602 0.4104; neighbours 4 Cu at 2.39–2.63 Å, 2 Al at 2.43 Å, 6 Nb at 2.87–2.90 Å
Cu ×2 at 0.0000 0.0000 0.1696; neighbours 4 Cu at 2.39–2.58 Å, 2 Al at 2.43 Å, 6 Nb at 2.90–2.93 Å
Volume 43.6 Å³ per formula unit, formation energy -81 kJ/mol

NdCu4Al
Space group P-6m2 (No. 187), 6 atoms in the conventional cell
Cell: a = 5.222 Å, c = 4.036 Å
Nd ×1 at 0.3333 0.6667 0.0000; neighbours 15 Cu at 3.01–3.30 Å, 3 Al at 3.01 Å, 2 Nd at 4.04 Å
Al ×1 at 0.6667 0.3333 0.0000; neighbours 9 Cu at 2.52–3.01 Å, 3 Nd at 3.01 Å
Cu ×1 at 0.0000 0.0000 0.0000; neighbours 6 Cu at 2.51 Å, 3 Nd at 3.01 Å, 3 Al at 3.01 Å
Cu ×3 at 0.8343 0.6687 0.5000; neighbours 6 Cu at 2.51–2.63 Å, 2 Al at 2.52 Å, 4 Nd at 3.30 Å
Volume 95.3 Å³ per formula unit, formation energy -130 kJ/mol

NdCuAl3
Space group I4mm (No. 107), 10 atoms in the conventional cell
Cell: a = 4.192 Å, c = 10.633 Å
Nd ×2 at 0.0000 0.0000 0.9991; neighbours 12 Al at 3.12–3.39 Å, 5 Cu at 3.27–3.93 Å, 4 Nd at 4.19 Å
Al ×2 at 0.0000 0.0000 0.5918; neighbours 1 Cu at 2.37 Å, 4 Al at 2.68 Å, 4 Nd at 3.12 Å
Al ×4 at 0.5000 0.0000 0.7495; neighbours 2 Cu at 2.45 Å, 6 Al at 2.68–2.96 Å, 4 Nd at 3.38 Å
Cu ×2 at 0.5000 0.5000 0.8688; neighbours 5 Al at 2.37–2.45 Å, 5 Nd at 3.27–3.93 Å
Volume 93.4 Å³ per formula unit, formation energy -244 kJ/mol

NdCu9Al2
Space group I4_1/amd (No. 141), 48 atoms in the conventional cell, origin choice 2
Cell: a = 10.086 Å, c = 6.610 Å
Nd ×4 at 0.0000 0.7500 0.6250; neighbours 18 Cu at 3.17–3.31 Å, 4 Al at 3.54 Å
Al ×8 at 0.2500 0.7500 0.2500; neighbours 10 Cu at 2.47–2.65 Å, 2 Nd at 3.54 Å
Cu ×32 at 0.3771 0.4582 0.8175; neighbours 2 Al at 2.47–2.50 Å, 8 Cu at 2.48–2.82 Å, 2 Nd at 3.17–3.22 Å
Cu ×4 at 0.5000 0.7500 0.3750; neighbours 4 Al at 2.65 Å, 8 Cu at 2.75 Å, 2 Nd at 3.31 Å
Volume 168.1 Å³ per formula unit, formation energy -224 kJ/mol

Ni6CuAl
Space group P4/mmm (No. 123), 8 atoms in the conventional cell
Cell: a = 3.526 Å, c = 7.059 Å
Al ×1 at 0.0000 0.0000 0.0000; neighbours 12 Ni at 2.49 Å
Cu ×1 at 0.0000 0.0000 0.5000; neighbours 12 Ni at 2.49 Å
Ni ×1 at 0.5000 0.5000 0.0000; neighbours 4 Al at 2.49 Å, 8 Ni at 2.50 Å
Ni ×1 at 0.5000 0.5000 0.5000; neighbours 8 Ni at 2.49 Å, 4 Cu at 2.49 Å
Ni ×4 at 0.5000 0.0000 0.2511; neighbours 8 Ni at 2.49 Å, 2 Cu at 2.49 Å, 2 Al at 2.50 Å
Volume 87.8 Å³ per formula unit, formation energy -140 kJ/mol

NiCu2Al2
Space group P4mm (No. 99), 10 atoms in the conventional cell
Cell: a = 2.952 Å, c = 14.193 Å
Al ×1 at 0.5000 0.5000 0.9934; neighbours 4 Cu at 2.50 Å, 5 Ni at 2.54–2.71 Å, 5 Al at 2.77–2.95 Å
Al ×1 at 0.5000 0.5000 0.1887; neighbours 4 Ni at 2.48 Å, 4 Cu at 2.58 Å, 6 Al at 2.77–3.00 Å
Al ×1 at 0.5000 0.5000 0.4004; neighbours 8 Cu at 2.56 Å, 5 Al at 2.95–3.00 Å
Al ×1 at 0.5000 0.5000 0.6141; neighbours 8 Cu at 2.48–2.59 Å, 1 Ni at 2.67 Å, 4 Al at 2.95 Å
Cu ×1 at 0.0000 0.0000 0.2955; neighbours 8 Al at 2.56–2.58 Å, 1 Ni at 2.85 Å, 5 Cu at 2.95–2.98 Å
Cu ×1 at 0.0000 0.0000 0.5057; neighbours 8 Al at 2.57–2.59 Å, 6 Cu at 2.89–2.98 Å
Cu ×1 at 0.0000 0.0000 0.7091; neighbours 4 Ni at 2.47 Å, 4 Al at 2.48 Å, 6 Cu at 2.65–2.95 Å
Cu ×1 at 0.0000 0.0000 0.8959; neighbours 5 Ni at 2.47–2.82 Å, 4 Al at 2.50 Å, 5 Cu at 2.65–2.95 Å
Ni ×1 at 0.5000 0.5000 0.8023; neighbours 8 Cu at 2.47 Å, 2 Al at 2.67–2.71 Å, 4 Ni at 2.95 Å
Ni ×1 at 0.0000 0.0000 0.0948; neighbours 8 Al at 2.48–2.54 Å, 2 Cu at 2.82–2.85 Å, 4 Ni at 2.95 Å
Volume 61.8 Å³ per formula unit, formation energy -129 kJ/mol